Crystal structure (computed, ±0.03 eV per atom)

### Cs2RbTlBr6
Space group Fm-3m (No. 225), 40 atoms in the conventional cell
Cell: a = 11.669 Å
Cs ×8 at 0.7500 0.7500 0.7500; neighbours 12 Br at 4.13 Å
Rb ×4 at 0.5000 0.0000 0.0000; neighbours 6 Br at 3.14 Å
Tl ×4 at 0.5000 0.0000 0.5000; neighbours 6 Br at 2.69 Å
Br ×24 at 0.7307 0.0000 0.5000; neighbours 1 Tl at 2.69 Å, 1 Rb at 3.14 Å, 4 Cs at 4.13 Å
Volume 397.3 Å³ per formula unit, formation energy -14.44 eV per formula unit
Same arrangement of atoms: K2NaGaBr6, Cs2TlYBr6, CoPb2NbO6, Cs2LiAuCl6


Crystal structure (±3 kJ/mol per atom)

### CsRb2YBr6
Space group Fm-3m (No. 225), 40 atoms in the conventional cell
Cell: a = 12.134 Å
Cs ×4 at 0.5000 0.0000 0.0000
Rb ×8 at 0.7500 0.2500 0.2500
Y ×4 at 0.5000 0.0000 0.5000
Br ×24 at 0.2272 0.5000 0.5000
Volume 446.6 Å³ per formula unit, formation energy -1939 kJ/mol